## Ba3SbAs polymorphs (calculated, from a machine-learned potential, ±7 meV/atom)

a) Imm2, 252.0 Å³ per formula unit, energy above the lowest 0 meV/atom
   Ba: 2 As at 3.26 Å, 2 Sb at 3.42 Å, 11 Ba at 4.31–5.35 Å
   Ba: 2 As at 3.33 Å, 2 Sb at 3.47 Å, 12 Ba at 4.39–5.35 Å
   Ba: 2 As at 3.36 Å, 2 Sb at 3.42 Å, 11 Ba at 4.31–5.09 Å
   Sb: 6 Ba at 3.42–3.47 Å
   As: 6 Ba at 3.26–3.36 Å

b) P1, 233.4 Å³ per formula unit, energy above the lowest 26 meV/atom
   Ba: 2 As at 3.21–3.29 Å, 2 Sb at 3.49–3.53 Å, 6 Ba at 4.05–4.72 Å
   Ba: 2 As at 3.20–3.29 Å, 2 Sb at 3.49–3.53 Å, 6 Ba at 4.05–4.72 Å
   Ba: 2 As at 3.20–3.29 Å, 2 Sb at 3.49–3.53 Å, 6 Ba at 4.05–4.71 Å
   Sb: 6 Ba at 3.49–3.53 Å
   As: 6 Ba at 3.20–3.29 Å


## Cr2SbAs polymorphs (±0.6 kcal/mol)

1) P-6m2, 72.7 Å³ per formula unit, relative energy 0.0 kcal/mol
   Cr: 3 As at 2.58 Å, 2 Cr at 2.64–3.04 Å, 3 Sb at 2.69 Å
   Sb: 6 Cr at 2.69 Å
   As: 6 Cr at 2.58 Å
2) Pmc2_1, 70.6 Å³ per formula unit, relative energy 1.9 kcal/mol
   Cr: 2 As at 2.50–2.76 Å, 4 Sb at 2.62–2.66 Å, 4 Cr at 2.98–3.25 Å
   Cr: 4 As at 2.62 Å, 2 Sb at 2.62–2.65 Å, 4 Cr at 2.95–3.25 Å
   Sb: 6 Cr at 2.62–2.66 Å
   As: 6 Cr at 2.50–2.76 Å


## Ca3SbAs polymorphs (±7 meV/atom)

a) Pm, 178.9 Å³ per formula unit, relative energy 0 meV/atom; a = 4.766 Å, b = 5.228 Å, c = 7.182 Å, β = 90.6 °
   Ca (0.502, 0.000, 0.415): 2 As at 2.95 Å, 2 Sb at 3.09 Å, 6 Ca at 3.56–3.60 Å
   Ca (0.494, 0.000, 0.914): 2 As at 3.02 Å, 2 Sb at 3.26 Å, 2 Ca at 3.58–3.60 Å
   Ca (0.001, 0.500, 0.355): 2 As at 2.92 Å, 2 Sb at 3.16 Å, 4 Ca at 3.56 Å
   Sb (0.505, 0.500, 0.644): 6 Ca at 3.09–3.26 Å
   As (0.998, 0.000, 0.172): 6 Ca at 2.92–3.02 Å

b) Pm-3m, 162.8 Å³ per formula unit, relative energy 14 meV/atom; a = 5.460 Å
   Ca (0.500, 0.000, 0.000): 2 As at 2.73 Å, 4 Sb at 3.86 Å, 8 Ca at 3.86 Å
   Sb (0.500, 0.500, 0.500): 12 Ca at 3.86 Å
   As (0.000, 0.000, 0.000): 6 Ca at 2.73 Å


## Lowest-energy products of mixtures of solids, 0 K

As2Se3 + Lu2Se3: no products of lower energy found

P2S5 + 5 Ca -> 2 P + 5 CaS
Formation energies (kJ/mol): P2S5 -135.3; Ca 0.0; P 0.0; CaS -475.2.
ΔE = 2×(0.0) + 5×(-475.2) − 1×(-135.3) − 5×(0.0) ≈ -2241 ± 40 kJ/mol

3 Sb2O5 + 10 Dy -> 6 Sb + 5 Dy2O3
Formation energies (kJ/mol): Sb2O5 -1018.1; Dy 0.0; Sb 0.0; Dy2O3 -1871.3.
ΔE = 6×(0.0) + 5×(-1871.3) − 3×(-1018.1) − 10×(0.0) ≈ -6302 ± 60 kJ/mol

3 As2O5 + 4 Hg -> As2O3 + 4 HgAsO3
Formation energies (kJ/mol): As2O5 -913; Hg 0; As2O3 -665; HgAsO3 -562.
ΔE = 1×(-665) + 4×(-562) − 3×(-913) − 4×(0) = -174 ± 50 kJ/mol

PdSe2 + Li2Se: no products of lower energy found

SnS2 + HfS2: no products of lower energy found


As2Se3 + MgSe: no products of lower energy found
BeS + Bi: no products of lower energy found
MnTe + La2Te3: no products of lower energy found


2 As2Se3 + 3 Ce = 4 As + 3 CeSe2   -1570 ± 50 kJ/mol
CF4 + Pd: no products of lower energy found
CeBr3 + Dy: no products of lower energy found